## Crystal structures (calculated, machine-learned potential, ±0.05 eV per atom)

Mg14MnSb
Space group Amm2 (No. 38), 32 atoms in the conventional cell
Cell: a = 10.298 Å, b = 6.303 Å, c = 10.923 Å
Mg ×2 at 0.0000 0.5000 0.6662
Mg ×2 at 0.0000 0.0000 0.6663
Mg ×4 at 0.5000 0.7510 0.4149
Mg ×4 at 0.0000 0.7504 0.4175
Mg ×8 at 0.2545 0.7457 0.5836
Mg ×4 at 0.2535 0.0000 0.3313
Mg ×4 at 0.2482 0.5000 0.3346
Mn ×2 at 0.5000 0.5000 0.6683
Sb ×2 at 0.5000 0.0000 0.6679
Volume 354.5 Å³ per formula unit, formation energy -0.13 eV per formula unit

---

Mg14MnSb
Space group P-6m2 (No. 187), 16 atoms in the conventional cell
Cell: a = 6.315 Å, c = 10.220 Å
Mg ×3 at 0.9995 0.4998 0.0000
Mg ×3 at 0.9985 0.4993 0.5000
Mg ×6 at 0.1655 0.8345 0.2446
Mg ×2 at 0.6667 0.3333 0.2503
Mn ×1 at 0.0000 0.0000 0.0000
Sb ×1 at 0.0000 0.0000 0.5000
Volume 352.9 Å³ per formula unit, formation energy -0.20 eV per formula unit
Same arrangement of atoms: Mg14CrMn, Mg14ZrMn, Mg14LaCo, Mg14YNi

---

Mg6MnSb
Space group Amm2 (No. 38), 16 atoms in the conventional cell
Cell: a = 5.096 Å, b = 6.275 Å, c = 10.763 Å
Mg ×4 at 0.0000 0.2439 0.0813
Mg ×2 at 0.0000 0.5000 0.8341
Mg ×4 at 0.5000 0.2468 0.9144
Mg ×2 at 0.5000 0.5000 0.6678
Mn ×2 at 0.0000 0.5000 0.3366
Sb ×2 at 0.5000 0.5000 0.1703
Volume 172.1 Å³ per formula unit, formation energy -0.21 eV per formula unit